Relaxed crystal structures (computed, from a machine-learned potential, ±0.7 kcal/mol per atom)

### BeFe2O4
Space group Pnma (No. 62), 28 atoms in the conventional cell
Cell: a = 9.309 Å, b = 3.001 Å, c = 9.692 Å
Be ×4 at 0.1603 0.7500 0.3816
Fe ×4 at 0.1127 0.7500 0.6951
Fe ×4 at 0.1203 0.7500 0.0712
O ×4 at 0.0172 0.7500 0.8839
O ×4 at 0.9980 0.7500 0.3684
O ×4 at 0.2576 0.2500 0.7441
O ×4 at 0.2445 0.7500 0.5181
Volume 67.7 Å³ per formula unit, formation energy -329 kcal/mol

### BeFe2O4
Space group Pnma (No. 62), 28 atoms in the conventional cell
Cell: a = 9.846 Å, b = 5.742 Å, c = 4.582 Å
Be ×4 at 0.4058 0.7500 0.5703
Fe ×4 at 0.0000 0.5000 0.5000
Fe ×4 at 0.2755 0.2500 0.5109
O ×4 at 0.5612 0.7500 0.7300
O ×8 at 0.3364 0.5243 0.7374
O ×4 at 0.0920 0.2500 0.7274
Volume 64.8 Å³ per formula unit, formation energy -339 kcal/mol

### Be3Fe2Si3O12
Space group P2_1/c (No. 14), 80 atoms in the conventional cell
Cell: a = 7.907 Å, b = 7.362 Å, c = 15.731 Å, β = 119.98 °
Be ×4 at 0.1913 0.8421 0.2675
Be ×4 at 0.8366 0.6595 0.9033
Be ×4 at 0.5275 0.1538 0.9164
Fe ×4 at 0.8448 0.4632 0.5926
Fe ×4 at 0.1845 0.5497 0.9306
Si ×4 at 0.1955 0.2266 0.2660
Si ×4 at 0.5319 0.7316 0.4192
Si ×4 at 0.8376 0.2331 0.4011
O ×4 at 0.2853 0.1241 0.5373
O ×4 at 0.2241 0.0360 0.3261
O ×4 at 0.6429 0.5367 0.4624
O ×4 at 0.9204 0.0348 0.3903
O ×4 at 0.9305 0.1243 0.8539
O ×4 at 0.0573 0.7643 0.9770
O ×4 at 0.7145 0.6201 0.6463
O ×4 at 0.7317 0.7281 0.3100
O ×4 at 0.3797 0.7353 0.3071
O ×4 at 0.6138 0.2396 0.3642
O ×4 at 0.0488 0.7401 0.3044
O ×4 at 0.4029 0.7656 0.4757
Volume 198.3 Å³ per formula unit, formation energy -1227 kcal/mol

### Be3Fe4Si3TeO12
Space group Ccc2 (No. 37), 92 atoms in the conventional cell
Cell: a = 11.678 Å, b = 11.846 Å, c = 8.302 Å
Be ×4 at 0.5000 0.0000 0.2486
Be ×8 at 0.3760 0.6262 0.5003
Fe ×8 at 0.7504 0.4320 0.1887
Fe ×8 at 0.0609 0.7502 0.8202
Si ×8 at 0.3760 0.8737 0.5009
Si ×4 at 0.5000 0.5000 0.7470
Te ×4 at 0.7500 0.7500 0.4984
O ×8 at 0.8877 0.9685 0.1406
O ×8 at 0.3991 0.7502 0.5795
O ×8 at 0.0315 0.8899 0.3548
O ×8 at 0.6129 0.9679 0.1421
O ×8 at 0.9685 0.6104 0.8558
O ×8 at 0.7499 0.8870 0.9199
Volume 287.1 Å³ per formula unit, formation energy -1304 kcal/mol

BeFe2O4 polymorphs (±1.1 kcal/mol)

a) Pnma, 67.7 Å³ per formula unit, energy above the lowest 11.0 kcal/mol; a = 9.309 Å, b = 3.001 Å, c = 9.692 Å
   Be (0.160, 0.750, 0.382): 3 O at 1.52–1.54 Å
   Fe (0.113, 0.750, 0.695): 6 O at 1.92–2.11 Å
   Fe (0.120, 0.750, 0.071): 6 O at 2.02–2.05 Å
   O (0.017, 0.750, 0.884): 4 Fe at 2.02–2.05 Å
   O (0.998, 0.750, 0.368): 1 Be at 1.52 Å, 2 Fe at 1.92 Å
   O (0.258, 0.250, 0.744): 1 Be at 1.54 Å, 3 Fe at 2.02–2.07 Å
   O (0.244, 0.750, 0.518): 1 Be at 1.54 Å, 3 Fe at 2.03–2.11 Å
b) Pnma, 64.8 Å³ per formula unit, energy above the lowest 0.0 kcal/mol; a = 9.846 Å, b = 5.742 Å, c = 4.582 Å
   Be (0.406, 0.750, 0.570): 4 O at 1.57–1.70 Å
   Fe (0.000, 0.500, 0.500): 6 O at 1.99–2.02 Å
   Fe (0.275, 0.250, 0.511): 6 O at 1.95–2.11 Å
   O (0.561, 0.750, 0.730): 1 Be at 1.70 Å, 3 Fe at 1.95–1.99 Å
   O (0.336, 0.524, 0.737): 1 Be at 1.65 Å, 3 Fe at 1.98–2.11 Å
   O (0.092, 0.250, 0.727): 1 Be at 1.57 Å, 3 Fe at 1.99–2.06 Å